Relaxed crystal structure (calculated, from a machine-learned potential, ±0.05 eV/atom)

LaReN3
Space group P2_1/c (No. 14), 20 atoms in the conventional cell
Cell: a = 6.996 Å, b = 5.327 Å, c = 11.221 Å, β = 120.72 °
La ×4 at 0.2235 0.7016 0.3353; neighbours 6 N at 2.38–2.81 Å
Re ×4 at 0.9063 0.7196 0.4926; neighbours 5 N at 1.74–2.04 Å, 1 Re at 2.64 Å
N ×4 at 0.3583 0.3111 0.5297; neighbours 1 Re at 1.74 Å, 2 La at 2.52–2.81 Å
N ×4 at 0.9721 0.5257 0.8828; neighbours 2 Re at 2.03 Å, 2 La at 2.43–2.54 Å
N ×4 at 0.9064 0.4981 0.3484; neighbours 2 Re at 1.96–2.00 Å, 2 La at 2.38–2.54 Å
Volume 89.9 Å³ per formula unit, formation energy −0.570 eV/atom